## Crystal structures (calculated, machine-learned potential, ±0.07 eV/atom)

### ThCN
Space group C2/m (No. 12), 12 atoms in the conventional cell
Cell: a = 7.005 Å, b = 3.925 Å, c = 7.264 Å, β = 95.92 °
Th ×4 at 0.8148 0.0000 0.7979
C ×4 at 0.5458 0.0000 0.4300
N ×4 at 0.6506 0.5000 0.8746
Volume 49.7 Å³ per formula unit, formation energy −1.063 eV/atom

### Ca3Ta2O8
Space group C2/c (No. 15), 52 atoms in the conventional cell
Cell: a = 9.965 Å, b = 8.760 Å, c = 9.041 Å, β = 113.43 °
Ca ×8 at 0.6697 0.9334 0.5018
Ca ×4 at 0.5000 0.2220 0.2500
Ta ×8 at 0.5763 0.6425 0.1211
O ×8 at 0.3776 0.6884 0.1428
O ×8 at 0.7229 0.0954 0.3164
O ×8 at 0.5607 0.8419 0.0294
O ×8 at 0.5237 0.4197 0.1126
Volume 181.1 Å³ per formula unit, formation energy −3.300 eV/atom

### CdTm2S4
Space group Fd-3m (No. 227), 56 atoms in the conventional cell, origin choice 2
Cell: a = 11.087 Å
Tm ×16 at 0.2500 0.2500 0.0000
Cd ×8 at 0.8750 0.3750 0.8750
S ×32 at 0.4925 0.7575 0.4925
Volume 170.4 Å³ per formula unit, formation energy −1.933 eV/atom

### NiS2
Space group C2/m (No. 12), 6 atoms in the conventional cell
Cell: a = 6.895 Å, b = 3.291 Å, c = 4.269 Å, β = 100.24 °
Ni ×2 at 0.5000 0.0000 0.5000
S ×4 at 0.8993 0.0000 0.7823
Volume 47.7 Å³ per formula unit, formation energy −0.317 eV/atom

### Sr3U
Space group Fm-3m (No. 225), 16 atoms in the conventional cell
Cell: a = 8.972 Å
Sr ×8 at 0.2500 0.7500 0.7500
Sr ×4 at 0.5000 0.5000 0.5000
U ×4 at 0.5000 0.0000 0.5000
Volume 180.6 Å³ per formula unit, formation energy 0.591 eV/atom

### Na10Zn3Ti5Si6S6O48
Space group P1 (No. 1), 234 atoms in the conventional cell
Cell: a = 8.751 Å, b = 15.208 Å, c = 21.593 Å, α = 89.36 °, β = 89.91 °, γ = 89.98 °
Na: neighbours 5 to 8 O at 2.19–3.04 Å
Ti: neighbours 6 O at 1.76–2.37 Å
Zn: neighbours 5 to 6 O at 1.85–2.35 Å
Si: neighbours 4 O at 1.57–1.71 Å
S: neighbours 4 O at 1.43–1.52 Å
O: neighbours 0 to 1 Si at 1.57–1.71 Å, 0 to 1 Ti at 1.76–2.37 Å, 0 to 3 Na at 2.19–3.04 Å, 0 to 1 S at 1.43–1.52 Å, 0 to 1 Zn at 1.85–2.35 Å
Volume 957.8 Å³ per formula unit, formation energy −2.406 eV/atom